Lowest-energy products of mixtures of solids, 0 K (calculated)

NdF3 + Y = Nd + YF3
Formation energies (kJ/mol): NdF3 -1699; Y 0; Nd 0; YF3 -1734.
ΔE = 1×(0) + 1×(-1734) − 1×(-1699) − 1×(0) = -35 ± 10 kJ/mol

3 WS2 + 4 Gd = 3 W + 2 Gd2S3
Formation energies (kJ/mol): WS2 -259.4; Gd 0.0; W 0.0; Gd2S3 -1155.3.
ΔE = 3×(0.0) + 2×(-1155.3) − 3×(-259.4) − 4×(0.0) ≈ -1532 ± 40 kJ/mol

3 Tl2Te3 + SnTe = Te + 4 TlTe + Tl2SnTe5
Formation energies (kJ/mol): Tl2Te3 -81.2; SnTe -56.8; Te 0.0; TlTe -40.9; Tl2SnTe5 -155.6.
ΔE = 1×(0.0) + 4×(-40.9) + 1×(-155.6) − 3×(-81.2) − 1×(-56.8) ≈ -19 ± 60 kJ/mol

ThI4 + RbI: no products of lower energy found

DyF3 + SrF2: no products of lower energy found

BiF3 + TbF3: no products of lower energy found

Ga2Te3 + Bi2Te3: no products of lower energy found

Yb2Se3 + Ce2Se3 = 2 YbCeSe3
Formation energies (kJ/mol): Yb2Se3 -898.9; Ce2Se3 -1085.3; YbCeSe3 -1002.8.
ΔE = 2×(-1002.8) − 1×(-898.9) − 1×(-1085.3) ≈ -21 ± 30 kJ/mol

CaBr2 + PdBr2: no products of lower energy found

ErI3 + SiI4: no products of lower energy found

* * *

Polymorphs of NdOF (±7 meV/atom)

A) R-3m, 43.5 Å³ per formula unit, energy above the lowest 0 meV/atom; a = 3.926 Å, c = 19.562 Å
   Nd (0.333, 0.667, 0.925): 4 O at 2.35 Å, 4 F at 2.50 Å
   O (0.667, 0.333, 0.711): 4 Nd at 2.35 Å
   F (0.333, 0.667, 0.796): 4 Nd at 2.50 Å
B) F-43m, 43.1 Å³ per formula unit, energy above the lowest 48 meV/atom; a = 5.568 Å
   Nd (0.750, 0.250, 0.750): 4 O at 2.41 Å, 4 F at 2.41 Å
   O (0.000, 0.500, 0.500): 4 Nd at 2.41 Å
   F (0.500, 0.500, 0.500): 4 Nd at 2.41 Å